Isostructural LiZ2Cd, Z = Mg, Ca and Sr, Fm-3m (No. 225) (computed, machine-learned potential, ±0.05 eV/atom)

| compound | a (Å) | Z–Cd distance (Å) | formation energy from the elements (eV/atom) |
| --- | --- | --- | --- |
| LiMg2Cd | 6.807 | 2.95 | -0.152 |
| LiCa2Cd | 7.717 | 3.34 | -0.157 |
| LiSr2Cd | 8.153 | 3.53 | -0.135 |

---

Isostructural LiQ3, Q = Cu, Ag and Au, P6_3/mmc (No. 194)

compound,a (Å),c (Å),volume per formula unit (Å³),energy of formation (eV/atom)
LiCu3,5.101,4.221,47.6,0.011
LiAg3,5.663,4.664,64.8,−0.091
LiAu3,5.568,4.690,63.0,−0.280

---

Isostructural LiJZn2, J = Ni, Pd and Pt, Fm-3m (No. 225) (±5 kJ/mol per atom)

| compound | a (Å) | J–Zn distance (Å) | formation energy (kJ/mol) |
| --- | --- | --- | --- |
| LiNiZn2 | 5.852 | 2.53 | -90 |
| LiPdZn2 | 6.042 | 2.62 | -179 |
| LiPtZn2 | 6.037 | 2.61 | -210 |